## Relaxed crystal structure (calculated, from a machine-learned potential, ±0.7 kcal/mol per atom)

LiNiPO4
Space group P2_1/c (No. 14), 28 atoms in the conventional cell
Cell: a = 4.829 Å, b = 9.582 Å, c = 8.317 Å, β = 124.55 °
Li ×4 at 0.6771 0.1714 0.4858; neighbours 4 O at 1.89–2.06 Å
Ni ×4 at 0.8021 0.6264 0.5141; neighbours 4 O at 1.96–1.99 Å
P ×4 at 0.0546 0.9068 0.7400; neighbours 4 O at 1.52–1.56 Å
O ×4 at 0.1366 0.8715 0.9465; neighbours 1 P at 1.56 Å, 1 Ni at 1.99 Å, 1 Li at 2.06 Å
O ×4 at 0.6222 0.1230 0.2480; neighbours 1 P at 1.53 Å, 1 Li at 1.90 Å, 1 Ni at 1.97 Å
O ×4 at 0.2322 0.3208 0.9240; neighbours 1 P at 1.52 Å, 1 Li at 1.91 Å, 1 Ni at 1.96 Å
O ×4 at 0.0356 0.9376 0.2883; neighbours 1 P at 1.53 Å, 1 Li at 1.89 Å, 1 Ni at 1.98 Å
Volume 79.2 Å³ per formula unit, formation energy -361 kcal/mol